## Relaxed crystal structures (calculated, from a machine-learned potential, ±0.7 kcal/mol per atom)

### Na6La4In4Si3S9O48
Space group P1 (No. 1), 222 atoms in the conventional cell
Cell: a = 8.935 Å, b = 15.381 Å, c = 22.906 Å, α = 90.31 °, β = 90.79 °, γ = 90.11 °
Na: neighbours 6 to 9 O at 2.18–3.05 Å
La: neighbours 7 to 9 O at 2.14–3.38 Å
In: neighbours 6 O at 1.95–2.76 Å
Si: neighbours 4 O at 1.59–1.66 Å
S: neighbours 4 O at 1.43–1.53 Å
O: neighbours 0 to 1 Si at 1.59–1.66 Å, 0 to 1 In at 1.95–2.76 Å, 0 to 2 Na at 2.18–3.05 Å, 0 to 2 La at 2.14–3.38 Å, 0 to 1 S at 1.43–1.53 Å
Volume 1049.2 Å³ per formula unit, formation energy -3869 kcal/mol

---

### Na10La4In4Si5S7O48
Space group P1 (No. 1), 234 atoms in the conventional cell
Cell: a = 9.115 Å, b = 15.444 Å, c = 22.437 Å, α = 90.25 °, β = 90.02 °, γ = 90.92 °
Na: neighbours 4 to 10 O at 2.16–3.04 Å
La: neighbours 7 to 10 O at 2.23–3.40 Å
In: neighbours 6 to 7 O at 1.97–2.94 Å
Si: neighbours 4 O at 1.60–1.68 Å
S: neighbours 4 O at 1.44–1.52 Å
O: neighbours 0 to 1 S at 1.44–1.52 Å, 0 to 3 Na at 2.16–3.04 Å, 0 to 2 La at 2.23–3.40 Å, 0 to 2 In at 1.97–2.94 Å, 0 to 1 Si at 1.60–1.68 Å
Volume 1052.7 Å³ per formula unit, formation energy -4315 kcal/mol

---

### Na4LaInSi2SO12
Space group P1 (No. 1), 126 atoms in the conventional cell
Cell: a = 9.120 Å, b = 9.160 Å, c = 22.443 Å, α = 89.52 °, β = 89.70 °, γ = 60.27 °
Na: neighbours 5 to 8 O at 2.19–3.05 Å
La: neighbours 7 to 8 O at 2.26–3.37 Å
In: neighbours 6 O at 2.02–2.49 Å
Si: neighbours 4 O at 1.60–1.66 Å
S: neighbours 4 O at 1.45–1.49 Å
O: neighbours 0 to 1 S at 1.45–1.49 Å, 0 to 1 In at 2.02–2.49 Å, 1 to 4 Na at 2.19–3.05 Å, 0 to 1 Si at 1.60–1.66 Å, 0 to 2 La at 2.26–3.37 Å
Volume 271.3 Å³ per formula unit, formation energy -1236 kcal/mol

---

### Na2LaInSiS2O12
Space group P1 (No. 1), 114 atoms in the conventional cell
Cell: a = 8.928 Å, b = 9.064 Å, c = 22.164 Å, α = 89.58 °, β = 89.53 °, γ = 60.51 °
Na: neighbours 5 to 8 O at 2.22–3.02 Å
La: neighbours 8 to 9 O at 2.25–3.34 Å
In: neighbours 5 to 7 O at 1.97–2.95 Å
Si: neighbours 4 O at 1.60–1.66 Å
S: neighbours 4 O at 1.45–1.51 Å
O: neighbours 0 to 1 S at 1.45–1.51 Å, 0 to 3 Na at 2.22–3.02 Å, 0 to 1 In at 1.97–2.95 Å, 0 to 2 La at 2.25–3.34 Å, 0 to 1 Si at 1.60–1.66 Å
Volume 260.2 Å³ per formula unit, formation energy -1026 kcal/mol